KGdP4O12 polymorphs (calculated, ±7 meV/atom)

1) P2_1, 236.1 Å³ per formula unit, relative energy 2 meV/atom
   K: 8 O at 2.74–3.11 Å
   Gd: 8 O at 2.31–2.44 Å
   P: 4 O at 1.48–1.60 Å
   O: 1 to 2 P at 1.48–1.60 Å, 0 to 1 Gd at 2.31–2.44 Å, 0 to 1 K at 2.74–3.11 Å
2) C2/c, 233.5 Å³ per formula unit, relative energy 3 meV/atom
   K: 10 O at 2.72–3.35 Å
   Gd: 8 O at 2.36–2.41 Å
   P: 4 O at 1.47–1.60 Å
   O: 1 to 2 P at 1.47–1.60 Å, 0 to 1 Gd at 2.36–2.41 Å, 0 to 1 K at 2.72–3.35 Å
3) P2_1/c, 237.8 Å³ per formula unit, relative energy 0 meV/atom
   K: 10 O at 2.73–3.38 Å
   Gd: 8 O at 2.31–2.46 Å
   P: 4 O at 1.48–1.60 Å
   O: 1 to 2 P at 1.48–1.60 Å, 0 to 1 Gd at 2.31–2.46 Å, 0 to 2 K at 2.73–3.38 Å


KGdCO3F2 polymorphs

1) C2/c, 104.7 Å³ per formula unit, energy above the lowest 0 meV/atom; a = 11.049 Å, b = 6.957 Å, c = 12.215 Å, β = 116.8 °
   K (0.082, 0.375, 0.414): 4 F at 2.51–2.98 Å, 6 O at 2.79–3.52 Å
   Gd (0.317, 0.374, 0.250): 4 F at 2.25–2.33 Å, 4 O at 2.38–2.43 Å
   C (0.121, 0.124, 0.994): 3 O at 1.27–1.30 Å
   O (0.438, 0.374, 0.126): 1 C at 1.30 Å, 2 Gd at 2.43 Å, 2 K at 3.50–3.52 Å
   O (0.349, 0.535, 0.950): 1 C at 1.27 Å, 1 Gd at 2.38 Å, 2 K at 2.79–2.85 Å
   O (0.150, 0.714, 0.551): 1 C at 1.28 Å, 1 Gd at 2.38 Å, 2 K at 2.79–2.85 Å
   F (0.339, 0.688, 0.218): 2 Gd at 2.25–2.33 Å, 2 K at 2.52–2.98 Å
   F (0.129, 0.559, 0.219): 2 Gd at 2.26–2.33 Å, 2 K at 2.51–2.95 Å
2) Fddd, 104.7 Å³ per formula unit, energy above the lowest 0 meV/atom; a = 6.956 Å, b = 11.051 Å, c = 21.795 Å; origin choice 2
   K (0.125, 0.625, 0.207): 4 F at 2.51–2.96 Å, 6 O at 2.79–3.51 Å
   Gd (0.125, 0.942, 0.125): 4 F at 2.25–2.33 Å, 4 O at 2.38–2.43 Å
   C (0.875, 0.875, 0.997): 3 O at 1.28–1.30 Å
   O (0.125, 0.125, 0.063): 1 C at 1.30 Å, 2 Gd at 2.43 Å, 2 K at 3.51 Å
   O (0.286, 0.125, 0.975): 1 C at 1.28 Å, 1 Gd at 2.38 Å, 2 K at 2.79–2.86 Å
   F (0.440, 0.980, 0.109): 2 Gd at 2.25–2.33 Å, 2 K at 2.51–2.96 Å


LaGd3 polymorphs (±0.6 kcal/mol)

a) I4/mmm, 133.4 Å³ per formula unit, relative energy 1.7 kcal/mol
   La: 12 Gd at 3.61 Å, 4 La at 5.12 Å
   Gd: 8 Gd at 3.61 Å, 4 La at 3.61 Å
   Gd: 8 Gd at 3.61 Å, 4 La at 3.62 Å

b) P6_3/mmc, 135.4 Å³ per formula unit, relative energy 0.0 kcal/mol
   La: 12 Gd at 3.62–3.66 Å, 6 La at 5.14 Å
   Gd: 8 Gd at 3.58–3.71 Å, 4 La at 3.62–3.66 Å